Isostructural AOF, A = V, Mn, Fe and Co, Pmn2_1 (No. 31) (computed, machine-learned potential, ±3 kJ/mol per atom)

| compound | a (Å) | b (Å) | c (Å) | volume per formula unit (Å³) | A–O distance (Å) | formation energy from the elements (kJ/mol) |
| --- | --- | --- | --- | --- | --- | --- |
| VOF | 9.155 | 4.626 | 4.604 | 32.5 | 1.87 | -817 |
| MnOF | 9.422 | 4.479 | 4.506 | 31.7 | 1.85 | -678 |
| FeOF | 9.010 | 4.646 | 4.631 | 32.3 | 1.87 | -604 |
| CoOF | 9.066 | 4.485 | 4.462 | 30.2 | 1.80 | -450 |

---

Isostructural QP2O7, Q = Ti, V, Cr, Mn, Fe, Co and Ni, P2_1 (No. 4) (±0.03 eV/atom)

- TiP2O7: a 4.817 Å, b 7.931 Å, c 6.969 Å, β 106.2 °, volume per formula unit 127.8 Å³, Q–O distance 1.90 Å, formation energy from the elements -2.742 eV/atom
- VP2O7: a 4.766 Å, b 7.855 Å, c 6.847 Å, β 106.2 °, volume per formula unit 123.1 Å³, Q–O distance 1.86 Å, formation energy from the elements -2.457 eV/atom
- CrP2O7: a 4.691 Å, b 7.813 Å, c 6.876 Å, β 106.3 °, volume per formula unit 120.9 Å³, Q–O distance 1.84 Å, formation energy from the elements -2.280 eV/atom
- MnP2O7: a 4.667 Å, b 7.649 Å, c 6.822 Å, β 106.4 °, volume per formula unit 116.8 Å³, Q–O distance 1.86 Å, formation energy from the elements -2.232 eV/atom
- FeP2O7: a 4.741 Å, b 7.677 Å, c 6.778 Å, β 104.9 °, volume per formula unit 119.2 Å³, Q–O distance 1.84 Å, formation energy from the elements -2.027 eV/atom
- CoP2O7: a 4.598 Å, b 7.577 Å, c 6.755 Å, β 106.3 °, volume per formula unit 112.9 Å³, Q–O distance 1.82 Å, formation energy from the elements -1.878 eV/atom
- NiP2O7: a 4.597 Å, b 7.530 Å, c 6.698 Å, β 106.0 °, volume per formula unit 111.4 Å³, Q–O distance 1.84 Å, formation energy from the elements -1.811 eV/atom

---

Isostructural ZP4O12, Z = Ti, V, Cr, Mn and Co, C2/c (No. 15) (±0.03 eV per atom)

compound,a (Å),b (Å),c (Å),β (°),volume per formula unit (Å³),Z–O distance (Å),energy of formation (eV per formula unit)
TiP4O12,11.641,8.148,9.723,117.0,205.4,1.90,−42.49
VP4O12,11.453,8.097,9.744,116.7,201.7,1.83,−39.70
CrP4O12,11.406,8.084,9.614,116.7,198.0,1.84,−37.92
MnP4O12,11.473,8.067,9.408,116.7,194.4,1.87,−37.32
CoP4O12,11.581,8.700,9.332,116.3,210.8,1.96,−33.91

---

Isostructural GPS, G = Co, Rh and Ir, P2_13 (No. 198) (±3 kJ/mol per atom)

- CoPS: a 5.394 Å, G–P distance 2.25 Å, formation energy -189 kJ/mol
- RhPS: a 5.620 Å, G–P distance 2.33 Å, formation energy -241 kJ/mol
- IrPS: a 5.631 Å, G–P distance 2.33 Å, formation energy -239 kJ/mol

---

Isostructural PdX, X = Cu, Ag and Au, R-3m (No. 166) (±0.05 eV/atom)

| compound | a (Å) | c (Å) | formation energy (eV/atom) |
| --- | --- | --- | --- |
| PdCu | 2.689 | 12.658 | -0.112 |
| PdAg | 2.790 | 13.753 | -0.062 |
| PdAu | 2.809 | 13.675 | -0.072 |

---

Isostructural Pr3EAlS7, E = Mn, Fe, Co and Ni, P6_3 (No. 173) (±0.03 eV/atom)

| compound | a (Å) | c (Å) | E–S distance (Å) | formation energy from the elements (eV/atom) |
| --- | --- | --- | --- | --- |
| Pr3MnAlS7 | 9.997 | 5.980 | 2.56 | -2.010 |
| Pr3FeAlS7 | 9.962 | 5.942 | 2.51 | -1.908 |
| Pr3CoAlS7 | 9.923 | 5.949 | 2.48 | -1.891 |
| Pr3NiAlS7 | 9.855 | 6.042 | 2.45 | -1.896 |